Crystal structures (computed, machine-learned potential, ±5 kJ/mol per atom)

### Mg6MoCu
Space group Amm2 (No. 38), 16 atoms in the conventional cell
Cell: a = 4.744 Å, b = 6.058 Å, c = 10.489 Å
Mg ×4 at 0.5000 0.7528 0.0800; neighbours 8 Mg at 2.96–3.06 Å, 2 Cu at 2.98–3.07 Å, 2 Mo at 3.02–3.04 Å
Mg ×4 at 0.0000 0.7438 0.9116; neighbours 8 Mg at 2.88–3.18 Å, 2 Mo at 2.92 Å, 2 Cu at 2.95 Å
Mg ×2 at 0.0000 0.5000 0.1787; neighbours 2 Cu at 2.88 Å, 10 Mg at 2.89–3.17 Å
Mg ×2 at 0.0000 0.5000 0.6759; neighbours 2 Mo at 2.87 Å, 10 Mg at 2.88–3.18 Å
Cu ×2 at 0.5000 0.5000 0.3341; neighbours 10 Mg at 2.88–3.07 Å, 2 Mo at 3.03 Å
Mo ×2 at 0.5000 0.5000 0.8297; neighbours 10 Mg at 2.87–3.04 Å, 2 Cu at 3.03 Å
Volume 150.7 Å³ per formula unit, formation energy 199 kJ/mol

### Mg14MoCu
Space group Pm (No. 6), 16 atoms in the conventional cell
Cell: a = 5.984 Å, b = 9.388 Å, c = 6.091 Å, β = 103.85 °
Mg ×1 at 0.1475 0.5000 0.2813; neighbours 11 Mg at 3.04–3.30 Å
Mg ×1 at 0.6610 0.5000 0.8878; neighbours 13 Mg at 3.02–3.46 Å
Mg ×1 at 0.5785 0.0000 0.3618; neighbours 2 Cu at 2.83–3.31 Å, 9 Mg at 3.02–3.24 Å, 2 Mo at 3.03–3.07 Å
Mg ×1 at 0.6712 0.5000 0.3940; neighbours 11 Mg at 3.02–3.48 Å
Mg ×1 at 0.1408 0.0000 0.9281; neighbours 1 Cu at 2.67 Å, 2 Mo at 2.92–3.10 Å, 9 Mg at 2.93–3.41 Å
Mg ×1 at 0.1290 0.5000 0.7780; neighbours 11 Mg at 3.03–3.20 Å
Mg ×2 at 0.9034 0.2075 0.1750; neighbours 1 Cu at 2.70 Å, 10 Mg at 2.94–3.48 Å, 1 Mo at 2.94 Å
Mg ×2 at 0.3403 0.2278 0.5838; neighbours 1 Cu at 2.68 Å, 10 Mg at 2.96–3.46 Å, 1 Mo at 2.99 Å
Mg ×2 at 0.4045 0.2603 0.0778; neighbours 10 Mg at 2.93–3.23 Å, 1 Mo at 3.13 Å
Mg ×2 at 0.8485 0.2229 0.6720; neighbours 1 Cu at 2.87 Å, 9 Mg at 2.93–3.23 Å, 1 Mo at 2.95 Å
Cu ×1 at 0.0664 0.0000 0.4779; neighbours 9 Mg at 2.67–3.31 Å, 1 Mo at 3.56 Å
Mo ×1 at 0.6124 0.0000 0.8734; neighbours 12 Mg at 2.92–3.13 Å, 1 Cu at 3.56 Å
Volume 332.2 Å³ per formula unit, formation energy 159 kJ/mol

### Mg6MoCu
Space group Amm2 (No. 38), 16 atoms in the conventional cell
Cell: a = 4.345 Å, b = 7.587 Å, c = 9.279 Å
Mg ×4 at 0.0000 0.2396 0.1208; neighbours 1 Cu at 2.59 Å, 8 Mg at 2.84–3.30 Å, 2 Mo at 2.94 Å
Mg ×2 at 0.0000 0.5000 0.9003; neighbours 10 Mg at 2.84–3.17 Å, 2 Mo at 2.94 Å
Mg ×4 at 0.5000 0.2025 0.8840; neighbours 2 Cu at 2.77 Å, 2 Mo at 2.94–3.10 Å, 9 Mg at 2.97–3.30 Å
Mg ×2 at 0.5000 0.5000 0.6762; neighbours 10 Mg at 2.88–3.12 Å
Cu ×2 at 0.0000 0.5000 0.3005; neighbours 6 Mg at 2.59–2.77 Å, 2 Mo at 2.78 Å
Mo ×2 at 0.5000 0.5000 0.1133; neighbours 2 Cu at 2.78 Å, 10 Mg at 2.94–3.10 Å
Volume 152.9 Å³ per formula unit, formation energy 156 kJ/mol

### MgCu3Mo4O12
Space group Cm (No. 8), 40 atoms in the conventional cell
Cell: a = 10.549 Å, b = 7.561 Å, c = 7.500 Å, β = 133.83 °
Mg ×2 at 0.9886 0.5000 0.3556; neighbours 6 O at 2.03–2.23 Å
Cu ×2 at 0.4933 0.0000 0.9857; neighbours 4 O at 2.03–2.18 Å, 1 Cu at 2.45 Å
Cu ×2 at 0.4941 0.5000 0.4802; neighbours 4 O at 2.05–2.16 Å
Cu ×2 at 0.5244 0.0000 0.6911; neighbours 5 O at 1.93–2.33 Å, 1 Cu at 2.45 Å, 2 Mo at 2.60 Å
Mo ×4 at 0.2467 0.7517 0.4798; neighbours 6 O at 1.96–2.01 Å
Mo ×4 at 0.7447 0.2518 0.9795; neighbours 6 O at 1.95–2.02 Å, 1 Cu at 2.60 Å
O ×2 at 0.3020 0.5000 0.0919; neighbours 2 Mo at 2.00 Å, 2 Cu at 2.10–2.33 Å
O ×2 at 0.1967 0.0000 0.8795; neighbours 2 Mo at 1.95 Å, 1 Cu at 2.16 Å
O ×2 at 0.2966 0.5000 0.4768; neighbours 2 Mo at 1.98 Å, 1 Cu at 2.07 Å
O ×4 at 0.9961 0.3056 0.1757; neighbours 2 Mo at 1.99–2.01 Å, 1 Cu at 2.03 Å, 1 Mg at 2.03 Å
O ×4 at 0.2959 0.1891 0.2778; neighbours 2 Mo at 1.96 Å, 1 Mg at 2.21 Å
O ×4 at 0.1811 0.3140 0.6647; neighbours 2 Mo at 1.99–2.02 Å, 1 Mg at 2.23 Å, 1 Cu at 2.28 Å
O ×2 at 0.1883 0.0000 0.4806; neighbours 2 Mo at 1.98 Å, 1 Cu at 2.05 Å
O ×4 at 0.4913 0.2166 0.7919; neighbours 2 Cu at 1.93–2.18 Å, 2 Mo at 1.96–2.00 Å
Volume 215.8 Å³ per formula unit, formation energy -3014 kJ/mol

### MgCu2Mo2O8
Space group P2_1/c (No. 14), 52 atoms in the conventional cell
Cell: a = 6.672 Å, b = 8.192 Å, c = 12.286 Å, β = 93.57 °
Mg ×4 at 0.1119 0.8396 0.0526; neighbours 6 O at 2.03–2.21 Å
Cu ×4 at 0.7354 0.8136 0.8780; neighbours 5 O at 1.94–2.40 Å
Cu ×4 at 0.3621 0.9599 0.6044; neighbours 3 O at 1.93–2.29 Å
Mo ×4 at 0.1145 0.5431 0.8457; neighbours 4 O at 1.75–1.82 Å
Mo ×4 at 0.6333 0.9101 0.1267; neighbours 4 O at 1.73–1.86 Å
O ×4 at 0.0720 0.7627 0.3999; neighbours 1 Mo at 1.75 Å, 1 Mg at 2.06 Å, 1 Cu at 2.33 Å
O ×4 at 0.6489 0.9824 0.5972; neighbours 1 Mo at 1.76 Å, 1 Cu at 1.93 Å
O ×4 at 0.1800 0.4223 0.4789; neighbours 1 Mo at 1.86 Å, 1 Cu at 2.02 Å, 2 Mg at 2.08–2.21 Å
O ×4 at 0.0776 0.9018 0.6128; neighbours 1 Mo at 1.82 Å, 1 Cu at 1.97 Å, 1 Mg at 2.13 Å
O ×4 at 0.5627 0.1024 0.1669; neighbours 1 Mo at 1.73 Å, 1 Cu at 2.14 Å
O ×4 at 0.2622 0.1901 0.7570; neighbours 1 Mo at 1.75 Å, 1 Cu at 1.94 Å
O ×4 at 0.8753 0.4486 0.2972; neighbours 1 Mo at 1.76 Å, 1 Mg at 2.05 Å, 1 Cu at 2.40 Å
O ×4 at 0.4138 0.6887 0.5719; neighbours 1 Mo at 1.77 Å, 1 Mg at 2.03 Å, 1 Cu at 2.29 Å
Volume 167.6 Å³ per formula unit, formation energy -2286 kJ/mol

### MgCu2N2
Space group Amm2 (No. 38), 10 atoms in the conventional cell
Cell: a = 3.614 Å, b = 3.736 Å, c = 8.989 Å
Mg ×2 at 0.5000 0.0000 0.2431; neighbours 4 N at 2.12 Å
Cu ×2 at 0.0000 0.0000 0.6204; neighbours 2 N at 1.87 Å
Cu ×2 at 0.0000 0.5000 0.4078; neighbours 3 N at 1.87–1.91 Å
N ×2 at 0.5000 0.5000 0.3553; neighbours 2 Cu at 1.87 Å, 2 Mg at 2.12 Å
N ×2 at 0.0000 0.5000 0.6204; neighbours 3 Cu at 1.87–1.91 Å, 2 Mg at 2.12 Å
Volume 60.7 Å³ per formula unit, formation energy 132 kJ/mol

### Mg5CuN4
Space group Pmmn (No. 59), 20 atoms in the conventional cell, origin choice 2
Cell: a = 6.482 Å, b = 7.163 Å, c = 5.200 Å
Mg ×8 at 0.0042 0.5505 0.7479; neighbours 4 N at 2.08–2.42 Å
Mg ×2 at 0.2500 0.7500 0.2855; neighbours 4 N at 2.06–2.08 Å
Cu ×2 at 0.7500 0.7500 0.2683; neighbours 4 N at 2.00–2.21 Å
N ×4 at 0.5026 0.7500 0.0398; neighbours 1 Cu at 2.00 Å, 5 Mg at 2.08–2.42 Å
N ×4 at 0.2500 0.5053 0.4929; neighbours 5 Mg at 2.06–2.11 Å, 1 Cu at 2.21 Å
Volume 120.7 Å³ per formula unit, formation energy -457 kJ/mol

### NaMg6Cu
Space group Amm2 (No. 38), 16 atoms in the conventional cell
Cell: a = 4.977 Å, b = 6.288 Å, c = 11.171 Å
Na ×2 at 0.0000 0.5000 0.1751; neighbours 10 Mg at 3.05–3.35 Å, 2 Cu at 3.24 Å
Mg ×4 at 0.5000 0.2442 0.0736; neighbours 1 Cu at 2.82 Å, 8 Mg at 3.07–3.22 Å, 2 Na at 3.17 Å
Mg ×2 at 0.5000 0.0000 0.3268; neighbours 10 Mg at 3.08–3.22 Å, 2 Cu at 3.17 Å
Mg ×4 at 0.0000 0.7406 0.4126; neighbours 2 Cu at 2.97 Å, 8 Mg at 3.03–3.26 Å, 2 Na at 3.05–3.35 Å
Mg ×2 at 0.0000 0.0000 0.1636; neighbours 10 Mg at 3.08–3.22 Å, 2 Na at 3.15 Å
Cu ×2 at 0.5000 0.5000 0.3615; neighbours 8 Mg at 2.82–3.17 Å, 2 Na at 3.24 Å
Volume 174.8 Å³ per formula unit, formation energy 79 kJ/mol